Polymorphs of Na3InHfSiP2O12 (calculated, machine-learned potential, ±7 meV/atom)

a) Cc, 266.4 Å³ per formula unit, relative energy 0 meV/atom; a = 15.390 Å, b = 8.960 Å, c = 9.207 Å, β = 122.9 °
   Na: 5 to 8 O at 2.28–2.99 Å
   Hf: 6 O at 2.00–2.15 Å
   In: 6 O at 2.00–2.19 Å
   Si: 4 O at 1.60–1.64 Å
   P: 4 O at 1.51–1.55 Å
   O: 0 to 1 Si at 1.60–1.64 Å, 0 to 1 In at 2.00–2.19 Å, 1 to 2 Na at 2.28–2.99 Å, 0 to 1 P at 1.51–1.55 Å, 0 to 1 Hf at 2.00–2.15 Å

b) Cc, 258.0 Å³ per formula unit, relative energy 4 meV/atom; a = 15.574 Å, b = 8.987 Å, c = 22.116 Å, β = 90.1 °
   Na: 6 to 8 O at 2.32–3.03 Å
   Hf: 6 O at 1.97–2.16 Å
   In: 6 O at 2.05–2.27 Å
   Si: 4 O at 1.60–1.65 Å
   P: 4 O at 1.50–1.56 Å
   O: 0 to 1 P at 1.50–1.56 Å, 0 to 1 In at 2.05–2.27 Å, 0 to 3 Na at 2.32–3.03 Å, 0 to 1 Si at 1.60–1.65 Å, 0 to 1 Hf at 1.97–2.16 Å


Polymorphs of Na3InNbSi2PO12 (±13 kJ/mol)

A) Cc, 254.4 Å³ per formula unit, relative energy 11.1 kJ/mol; a = 15.461 Å, b = 8.969 Å, c = 9.026 Å, β = 125.6 °
   Na: 6 to 8 O at 2.36–3.03 Å
   Nb: 6 O at 1.93–2.14 Å
   In: 6 O at 1.98–2.19 Å
   Si: 4 O at 1.56–1.70 Å
   P: 4 O at 1.51–1.57 Å
   O: 0 to 1 P at 1.51–1.57 Å, 0 to 1 In at 1.98–2.19 Å, 1 to 3 Na at 2.36–3.03 Å, 0 to 1 Si at 1.56–1.70 Å, 0 to 1 Nb at 1.93–2.14 Å

B) Cc, 253.1 Å³ per formula unit, relative energy 0.0 kJ/mol; a = 15.439 Å, b = 26.891 Å, c = 8.865 Å, β = 124.4 °
   Na: 6 to 9 O at 2.28–2.97 Å
   Nb: 6 O at 1.88–2.15 Å
   In: 6 O at 2.01–2.27 Å
   Si: 4 O at 1.57–1.71 Å
   P: 4 O at 1.48–1.58 Å
   O: 0 to 1 Si at 1.57–1.71 Å, 0 to 1 Nb at 1.88–2.15 Å, 0 to 3 Na at 2.28–2.97 Å, 0 to 1 In at 2.01–2.27 Å, 0 to 1 P at 1.48–1.58 Å


Polymorphs of Na3La (±7 meV/atom)

a) Fm-3m, 143.9 Å³ per formula unit, energy above the lowest 182 meV/atom; a = 8.319 Å
   Na (0.250, 0.750, 0.750): 4 Na at 3.60 Å, 4 La at 3.60 Å
   Na (0.000, 0.000, 0.500): 8 Na at 3.60 Å, 6 La at 4.16 Å
   La (0.000, 0.500, 0.500): 14 Na at 3.60–4.16 Å

b) P-1, 147.1 Å³ per formula unit, energy above the lowest 0 meV/atom; a = 3.553 Å, b = 8.936 Å, c = 9.307 Å, α = 84.6 °, β = 89.9 °, γ = 89.8 °
   Na (0.750, 0.827, 0.083): 10 Na at 3.55–3.86 Å, 2 La at 3.83 Å
   Na (0.750, 0.417, 0.172): 9 Na at 3.55–3.83 Å, 3 La at 3.74–3.80 Å
   Na (0.748, 0.927, 0.670): 9 Na at 3.55–3.86 Å, 3 La at 3.72–3.88 Å
   La (0.249, 0.659, 0.427): 4 La at 3.52–3.55 Å, 8 Na at 3.72–3.88 Å


Polymorphs of Na3La2P3O12 (±3 kcal/mol)

A) Cc, 282.7 Å³ per formula unit, energy above the lowest 4.3 kcal/mol; a = 16.303 Å, b = 9.205 Å, c = 22.619 Å, β = 91.9 °
   Na: 5 to 7 O at 2.19–2.96 Å
   La: 7 to 8 O at 2.35–3.33 Å
   P: 4 O at 1.52–1.57 Å
   O: 1 P at 1.52–1.57 Å, 0 to 3 Na at 2.19–2.96 Å, 1 to 2 La at 2.35–3.33 Å

B) Cc, 283.5 Å³ per formula unit, energy above the lowest 0.0 kcal/mol; a = 15.639 Å, b = 9.321 Å, c = 9.389 Å, β = 124.1 °
   Na: 6 to 8 O at 2.27–2.93 Å
   La: 7 to 8 O at 2.27–2.68 Å
   P: 4 O at 1.52–1.56 Å
   O: 1 P at 1.52–1.56 Å, 1 to 2 La at 2.27–2.68 Å, 0 to 3 Na at 2.27–2.93 Å